Relaxed crystal structures (computed, ±0.03 eV per atom)

Pm3I
Space group I4/mmm (No. 139), 8 atoms in the conventional cell
Cell: a = 4.624 Å, c = 11.037 Å
Pm ×4 at 0.5000 0.0000 0.7500; neighbours 4 I at 3.60 Å
Pm ×2 at 0.0000 0.0000 0.5000; neighbours 4 I at 3.27 Å
I ×2 at 0.5000 0.5000 0.5000; neighbours 12 Pm at 3.27–3.60 Å
Volume 118.0 Å³ per formula unit, formation energy -0.75 eV per formula unit

Te2N3S4Cl9
Space group P-1 (No. 2), 36 atoms in the conventional cell
Cell: a = 9.055 Å, b = 9.958 Å, c = 10.972 Å, α = 84.08 °, β = 69.35 °, γ = 74.52 °
Te ×2 at 0.3742 0.8382 0.0572; neighbours 5 Cl at 2.30–2.78 Å
Te ×2 at 0.5167 0.7028 0.4253; neighbours 5 Cl at 2.32–2.78 Å
S ×2 at 0.0526 0.7569 0.8177; neighbours 2 N at 1.55 Å
S ×2 at 0.0533 0.2055 0.4114; neighbours 2 N at 1.55–1.57 Å
S ×2 at 0.8548 0.5281 0.6883; neighbours 1 N at 1.56 Å, 1 S at 2.08 Å
S ×2 at 0.0653 0.5011 0.1530; neighbours 1 N at 1.57 Å, 1 S at 2.08 Å
N ×2 at 0.1201 0.3368 0.3937; neighbours 2 S at 1.55 Å
N ×2 at 0.9836 0.1762 0.3075; neighbours 2 S at 1.57 Å
N ×2 at 0.9940 0.3826 0.1298; neighbours 2 S at 1.55 Å
Cl ×2 at 0.5809 0.6476 0.1659; neighbours 2 Te at 2.78 Å
Cl ×2 at 0.3249 0.9112 0.4028; neighbours 1 Te at 2.38 Å
Cl ×2 at 0.7294 0.4645 0.4561; neighbours 1 Te at 2.70 Å
Cl ×2 at 0.3912 0.6448 0.9494; neighbours 1 Te at 2.30 Å
Cl ×2 at 0.8779 0.2066 0.7788; neighbours 1 Te at 2.48 Å
Cl ×2 at 0.6281 0.8634 0.8718; neighbours 1 Te at 2.53 Å
Cl ×2 at 0.2672 0.1924 0.6534; neighbours 1 Te at 2.32 Å
Cl ×2 at 0.2181 0.9840 0.9401; neighbours 1 Te at 2.36 Å
Cl ×2 at 0.5319 0.2382 0.3600; neighbours 1 Te at 2.35 Å
Volume 446.0 Å³ per formula unit, formation energy -3.56 eV per formula unit

Ba2SrI6
Space group P4_2/mnm (No. 136), 18 atoms in the conventional cell
Cell: a = 7.820 Å, c = 15.322 Å
Ba ×4 at 0.0000 0.0000 0.8333; neighbours 6 I at 3.39–3.41 Å
Sr ×2 at 0.0000 0.0000 0.5000; neighbours 6 I at 3.25 Å
I ×4 at 0.2049 0.7951 0.0000; neighbours 1 Sr at 3.26 Å, 2 Ba at 3.41 Å
I ×8 at 0.1933 0.8067 0.6599; neighbours 1 Sr at 3.25 Å, 2 Ba at 3.39–3.41 Å
Volume 468.5 Å³ per formula unit, formation energy -17.77 eV per formula unit
Same arrangement of atoms: Er2TeO6, Ho2TeO6, Sm2TeO6, Tm2TeO6

LiFe2C3O9
Space group P1 (No. 1), 15 atoms in the conventional cell
Cell: a = 4.543 Å, b = 5.851 Å, c = 6.001 Å, α = 111.35 °, β = 91.92 °, γ = 90.15 °
Li ×1 at 0.4966 0.7214 0.1369; neighbours 5 O at 1.98–2.17 Å
Fe ×1 at 0.0131 0.0154 0.9978; neighbours 7 O at 2.03–2.54 Å
Fe ×1 at 0.4926 0.6073 0.6061; neighbours 6 O at 1.99–2.05 Å
C ×1 at 0.9898 0.4719 0.8571; neighbours 3 O at 1.24–1.33 Å
C ×1 at 0.0026 0.8393 0.4471; neighbours 3 O at 1.26–1.30 Å
C ×1 at 0.5100 0.2368 0.2531; neighbours 3 O at 1.27–1.29 Å
O ×1 at 0.8831 0.2962 0.8972; neighbours 1 C at 1.24 Å, 1 Fe at 2.03 Å
O ×1 at 0.1178 0.8764 0.2751; neighbours 1 C at 1.26 Å, 1 Li at 2.01 Å, 1 Fe at 2.14 Å
O ×1 at 0.8136 0.6527 0.8587; neighbours 1 C at 1.33 Å, 2 Fe at 2.01–2.16 Å, 1 Li at 2.17 Å
O ×1 at 0.7265 0.7894 0.4416; neighbours 1 C at 1.28 Å, 1 Li at 1.98 Å, 1 Fe at 2.02 Å
O ×1 at 0.7153 0.2966 0.4138; neighbours 1 C at 1.27 Å, 1 Fe at 2.05 Å
O ×1 at 0.5115 0.0410 0.0668; neighbours 1 C at 1.28 Å, 1 Li at 2.06 Å, 2 Fe at 2.28–2.33 Å
O ×1 at 0.2936 0.3875 0.2876; neighbours 1 C at 1.29 Å, 2 Fe at 2.05–2.54 Å
O ×1 at 0.2657 0.4957 0.8270; neighbours 1 C at 1.29 Å, 1 Fe at 1.99 Å, 1 Li at 2.09 Å
O ×1 at 0.1681 0.8499 0.6326; neighbours 1 C at 1.30 Å, 2 Fe at 2.02–2.19 Å
Volume 148.5 Å³ per formula unit, formation energy -24.02 eV per formula unit

Na21S7ClO28F6
Space group P31m (No. 157), 189 atoms in the conventional cell
Cell: a = 12.103 Å, c = 19.116 Å
Na ×6 at 0.6646 0.5113 0.9350; neighbours 1 F at 2.27 Å, 4 O at 2.37–2.47 Å, 1 Cl at 2.85 Å
Na ×3 at 0.0000 0.8227 0.0975; neighbours 1 F at 2.25 Å, 4 O at 2.40–2.46 Å, 1 Cl at 2.84 Å
Na ×3 at 0.0000 0.1896 0.9283; neighbours 1 F at 2.20 Å, 4 O at 2.35–2.51 Å, 1 Cl at 2.68 Å
Na ×6 at 0.5221 0.8532 0.1047; neighbours 1 F at 2.19 Å, 4 O at 2.33–2.54 Å, 1 Cl at 2.66 Å
Na ×3 at 0.0000 0.1796 0.6478; neighbours 2 F at 2.22–2.59 Å, 4 O at 2.35–2.41 Å
Na ×6 at 0.8400 0.1731 0.5153; neighbours 2 F at 2.22–2.26 Å, 4 O at 2.39–2.44 Å
Na ×3 at 0.0000 0.4865 0.7922; neighbours 2 F at 2.24–2.41 Å, 5 O at 2.38–2.97 Å
Na ×6 at 0.4834 0.1497 0.6533; neighbours 2 F at 2.24–2.40 Å, 4 O at 2.36–2.41 Å
Na ×6 at 0.5162 0.8485 0.3855; neighbours 2 F at 2.25–2.46 Å, 4 O at 2.33–2.43 Å
Na ×6 at 0.8500 0.1842 0.7949; neighbours 2 F at 2.28 Å, 4 O at 2.36–2.41 Å
Na ×6 at 0.3325 0.1806 0.2395; neighbours 2 F at 2.24–2.36 Å, 5 O at 2.35–3.02 Å
Na ×3 at 0.5181 0.0000 0.2369; neighbours 2 F at 2.27–2.30 Å, 4 O at 2.36–2.39 Å
Na ×3 at 0.0000 0.8169 0.3790; neighbours 2 F at 2.26–2.29 Å, 4 O at 2.36–2.41 Å
Na ×3 at 0.5177 0.0000 0.5176; neighbours 2 F at 2.23–2.26 Å, 4 O at 2.39–2.46 Å
S ×3 at 0.0000 0.6669 0.9391; neighbours 4 O at 1.47 Å
S ×3 at 0.0000 0.3338 0.0938; neighbours 4 O at 1.47 Å
S ×2 at 0.6667 0.3333 0.5273; neighbours 4 O at 1.47 Å
S ×2 at 0.3333 0.6667 0.2545; neighbours 4 O at 1.47–1.49 Å
S ×3 at 0.6635 0.6635 0.3675; neighbours 4 O at 1.47 Å
S ×1 at 0.0000 0.0000 0.7806; neighbours 4 O at 1.47–1.49 Å
S ×1 at 0.0000 0.0000 0.5060; neighbours 4 O at 1.47 Å
S ×3 at 0.3303 0.3303 0.6649; neighbours 4 O at 1.47 Å
S ×2 at 0.3333 0.6667 0.7954; neighbours 4 O at 1.48 Å
S ×1 at 0.0000 0.0000 0.2378; neighbours 4 O at 1.48 Å
Cl ×2 at 0.3333 0.6667 0.0318; neighbours 6 Na at 2.66–2.85 Å
Cl ×1 at 0.0000 0.0000 0.0005; neighbours 6 Na at 2.68–2.84 Å
O ×3 at 0.0000 0.8851 0.2635; neighbours 1 S at 1.48 Å, 3 Na at 2.36–2.38 Å
O ×6 at 0.8857 0.2185 0.1196; neighbours 1 S at 1.47 Å, 3 Na at 2.33–2.43 Å
O ×3 at 0.5520 0.0000 0.9133; neighbours 1 S at 1.48 Å, 3 Na at 2.37–2.45 Å
O ×2 at 0.3333 0.6667 0.8725; neighbours 1 S at 1.48 Å, 3 Na at 2.47 Å
O ×6 at 0.7791 0.4507 0.5021; neighbours 1 S at 1.47 Å, 3 Na at 2.37–2.39 Å
O ×3 at 0.5505 0.5505 0.3962; neighbours 1 S at 1.47 Å, 3 Na at 2.35–2.46 Å
O ×6 at 0.2200 0.8852 0.3915; neighbours 1 S at 1.47 Å, 4 Na at 2.33–3.02 Å
O ×1 at 0.0000 0.0000 0.1607; neighbours 1 S at 1.48 Å, 3 Na at 2.46 Å
O ×3 at 0.6745 0.0000 0.7423; neighbours 1 S at 1.48 Å, 3 Na at 2.40–2.47 Å
O ×6 at 0.6659 0.8847 0.9129; neighbours 1 S at 1.48 Å, 3 Na at 2.35–2.41 Å
O ×3 at 0.1149 0.0000 0.8057; neighbours 1 S at 1.47 Å, 3 Na at 2.36–2.51 Å
O ×6 at 0.5508 0.3314 0.2292; neighbours 1 S at 1.47 Å, 3 Na at 2.35–2.54 Å
O ×3 at 0.3323 0.3323 0.0163; neighbours 1 S at 1.47 Å, 3 Na at 2.43 Å
O ×6 at 0.7827 0.1148 0.6377; neighbours 1 S at 1.47 Å, 3 Na at 2.35–2.44 Å
O ×3 at 0.0000 0.1150 0.5314; neighbours 1 S at 1.47 Å, 3 Na at 2.36–2.39 Å
O ×3 at 0.6590 0.6590 0.2901; neighbours 1 S at 1.48 Å, 3 Na at 2.37–2.44 Å
O ×3 at 0.0000 0.4484 0.1201; neighbours 1 S at 1.48 Å, 3 Na at 2.37–2.39 Å
O ×2 at 0.3333 0.6667 0.6048; neighbours 1 S at 1.48 Å, 3 Na at 2.41 Å
O ×2 at 0.6667 0.3333 0.3323; neighbours 1 S at 1.49 Å, 3 Na at 2.43 Å
O ×3 at 0.5532 0.0000 0.6425; neighbours 1 S at 1.47 Å, 4 Na at 2.36–2.97 Å
O ×3 at 0.3346 0.0000 0.0166; neighbours 1 S at 1.48 Å, 3 Na at 2.43 Å
O ×6 at 0.5524 0.2176 0.7697; neighbours 1 S at 1.48 Å, 3 Na at 2.37–2.39 Å
O ×1 at 0.0000 0.0000 0.7027; neighbours 1 S at 1.49 Å, 3 Na at 2.41 Å
O ×1 at 0.0000 0.0000 0.4286; neighbours 1 S at 1.48 Å, 3 Na at 2.41 Å
F ×3 at 0.0000 0.6605 0.3143; neighbours 6 Na at 2.25–2.36 Å
F ×3 at 0.6591 0.6591 0.8642; neighbours 6 Na at 2.20–2.28 Å
F ×3 at 0.0000 0.3499 0.5656; neighbours 6 Na at 2.23–2.59 Å
F ×3 at 0.3257 0.0000 0.7183; neighbours 6 Na at 2.22–2.41 Å
F ×3 at 0.0000 0.6751 0.1692; neighbours 6 Na at 2.19–2.30 Å
F ×3 at 0.3153 0.3153 0.4647; neighbours 6 Na at 2.22–2.46 Å
Volume 808.3 Å³ per formula unit, formation energy -142.64 eV per formula unit

La4MnSe6O
Space group P6_3mc (No. 186), 24 atoms in the conventional cell
Cell: a = 9.724 Å, c = 7.059 Å
La ×2 at 0.6667 0.3333 0.2913; neighbours 1 O at 2.38 Å, 9 Se at 2.97–3.69 Å
La ×6 at 0.1998 0.3997 0.3385; neighbours 1 O at 2.39 Å, 7 Se at 3.03–3.29 Å
Mn ×2 at 0.0000 0.0000 0.0104; neighbours 6 Se at 2.67–2.87 Å
Se ×6 at 0.5288 0.4712 0.5542; neighbours 6 La at 2.97–3.69 Å
Se ×6 at 0.1262 0.2524 0.7382; neighbours 2 Mn at 2.67–2.87 Å, 4 La at 3.03–3.51 Å
O ×2 at 0.6667 0.3333 0.9546; neighbours 4 La at 2.38–2.39 Å
Volume 289.0 Å³ per formula unit, formation energy -27.86 eV per formula unit
Same arrangement of atoms: Sm4FeSe6O, La4MnS6O, Nd4FeS6O, La4FeSe6O

---

Relaxed crystal structures (±0.05 eV per atom)

### Li2CdIn
Space group F-43m (No. 216), 16 atoms in the conventional cell
Cell: a = 6.654 Å
Li ×4 at 0.5000 0.5000 0.5000; neighbours 4 Li at 2.88 Å, 4 In at 2.88 Å, 6 Cd at 3.33 Å
Li ×4 at 0.2500 0.2500 0.2500; neighbours 4 Cd at 2.88 Å, 4 Li at 2.88 Å, 6 In at 3.33 Å
Cd ×4 at 0.5000 0.0000 0.5000; neighbours 4 In at 2.88 Å, 10 Li at 2.88–3.33 Å
In ×4 at 0.7500 0.2500 0.2500; neighbours 4 Cd at 2.88 Å, 10 Li at 2.88–3.33 Å
Volume 73.6 Å³ per formula unit, formation energy -1.26 eV per formula unit
Same arrangement of atoms: Li2PdSn, Mn2CoSn, CaMg2Y, CrNi2Hg

### LiCuHSO5
Space group P2_1/m (No. 11), 18 atoms in the conventional cell
Cell: a = 4.561 Å, b = 5.714 Å, c = 7.602 Å, β = 95.97 °
Li ×2 at 0.2803 0.7500 0.1593; neighbours 4 O at 1.86–2.02 Å
Cu ×2 at 0.5000 0.5000 0.5000; neighbours 6 O at 1.90–2.42 Å
H ×2 at 0.8073 0.7500 0.3317; neighbours 1 O at 0.96 Å
S ×2 at 0.9254 0.2500 0.2450; neighbours 4 O at 1.44–1.53 Å
O ×2 at 0.7474 0.2500 0.4041; neighbours 1 S at 1.53 Å, 2 Cu at 2.00 Å
O ×2 at 0.6026 0.7500 0.3530; neighbours 1 H at 0.96 Å, 2 Cu at 1.90 Å, 1 Li at 1.97 Å
O ×4 at 0.1074 0.4618 0.2625; neighbours 1 S at 1.47 Å, 1 Li at 2.02 Å, 1 Cu at 2.42 Å
O ×2 at 0.7241 0.2500 0.0853; neighbours 1 S at 1.44 Å, 1 Li at 1.86 Å
Volume 98.5 Å³ per formula unit, formation energy -14.14 eV per formula unit

### Ge2N2S
Space group Cm (No. 8), 20 atoms in the conventional cell
Cell: a = 9.771 Å, b = 7.983 Å, c = 4.459 Å, β = 100.51 °
Ge ×4 at 0.0131 0.2126 0.0735; neighbours 2 N at 1.74–1.98 Å, 1 S at 2.26 Å, 1 Ge at 2.50 Å
Ge ×4 at 0.7038 0.3464 0.7832; neighbours 2 N at 1.75–2.14 Å, 2 Ge at 2.45–2.50 Å
S ×2 at 0.1633 0.5000 0.5826; neighbours 2 N at 1.55 Å
S ×2 at 0.4388 0.5000 0.3371; neighbours 2 Ge at 2.26 Å
N ×4 at 0.1113 0.3290 0.4421; neighbours 1 S at 1.55 Å, 2 Ge at 1.98–2.14 Å
N ×4 at 0.8804 0.6994 0.8075; neighbours 2 Ge at 1.74 Å
Volume 85.5 Å³ per formula unit, formation energy 2.74 eV per formula unit

### LaRhC2
Space group P4_1 (No. 76), 16 atoms in the conventional cell
Cell: a = 3.951 Å, c = 15.327 Å
La ×4 at 0.8507 0.8442 0.3757; neighbours 8 C at 2.81–2.91 Å, 6 Rh at 3.12–3.20 Å, 8 La at 3.95–4.71 Å
Rh ×4 at 0.6542 0.6515 0.9697; neighbours 4 C at 2.07–2.14 Å, 6 La at 3.12–3.20 Å
C ×4 at 0.6528 0.3360 0.5850; neighbours 1 C at 1.35 Å, 2 Rh at 2.07–2.14 Å, 4 La at 2.81–2.91 Å
C ×4 at 0.8501 0.3455 0.5133; neighbours 1 C at 1.35 Å, 2 Rh at 2.07–2.10 Å, 4 La at 2.87–2.90 Å
Volume 59.8 Å³ per formula unit, formation energy -1.52 eV per formula unit
Same arrangement of atoms: CeRhC2